# Crystal structure (computed, ±0.03 eV/atom)

Li3SbO3
Space group I-43m (No. 217), 56 atoms in the conventional cell
Cell: a = 8.556 Å
Li ×24 at 0.3775 0.3775 0.9125; neighbours 5 O at 1.89–2.19 Å
Sb ×8 at 0.1411 0.1411 0.8589; neighbours 3 O at 1.93 Å
O ×24 at 0.6288 0.8665 0.3712; neighbours 5 Li at 1.89–2.19 Å, 1 Sb at 1.93 Å
Volume 78.3 Å³ per formula unit, formation energy -1.963 eV/atom
Same arrangement of atoms: Na3SbO3, Li3BiO3, Na3BiO3